# Crystal structures (calculated, ±1.2 kcal/mol per atom)

### Au3Cd
Space group P6_3/mmc (No. 194), 8 atoms in the conventional cell
Cell: a = 5.772 Å, c = 4.774 Å
Cd ×2 at 0.3333 0.6667 0.7500; neighbours 12 Au at 2.89–2.91 Å
Au ×6 at 0.1662 0.3324 0.2500; neighbours 8 Au at 2.88–2.91 Å, 4 Cd at 2.89–2.91 Å
Volume 68.9 Å³ per formula unit, formation energy -14 kcal/mol
Same arrangement of atoms: PdHg3, MgYb3, Re3Ru, CaEu3

---

### AuCd3
Space group P6_3cm (No. 185), 24 atoms in the conventional cell
Cell: a = 8.099 Å, c = 8.457 Å
Cd ×6 at 0.6344 0.0000 0.9213; neighbours 4 Au at 2.80–3.17 Å, 9 Cd at 2.95–3.50 Å
Cd ×2 at 0.0000 0.0000 0.3306; neighbours 3 Au at 2.75 Å, 9 Cd at 3.06–3.20 Å
Cd ×4 at 0.3333 0.6667 0.2009; neighbours 3 Au at 2.75 Å, 9 Cd at 3.04–3.50 Å
Cd ×6 at 0.2959 0.0000 0.0795; neighbours 4 Au at 2.79–3.36 Å, 8 Cd at 2.95–3.20 Å
Au ×6 at 0.6708 0.0000 0.2508; neighbours 11 Cd at 2.75–3.36 Å
Volume 80.1 Å³ per formula unit, formation energy -14 kcal/mol
Same arrangement of atoms: Mg3Ir, Mg3Pt, Mg3Rh, Na3As

---

### CeAu2Cd
Space group Fm-3m (No. 225), 16 atoms in the conventional cell
Cell: a = 7.032 Å
Ce ×4 at 0.0000 0.0000 0.0000; neighbours 8 Au at 3.05 Å, 6 Cd at 3.52 Å, 12 Ce at 4.97 Å
Cd ×4 at 0.5000 0.5000 0.5000; neighbours 8 Au at 3.05 Å, 6 Ce at 3.52 Å
Au ×8 at 0.2500 0.7500 0.2500; neighbours 4 Ce at 3.05 Å, 4 Cd at 3.05 Å
Volume 86.9 Å³ per formula unit, formation energy -56 kcal/mol
Same arrangement of atoms: Li2AcPb, AcAu2In, UNi2In

---

### CeAuCd
Space group P-62m (No. 189), 9 atoms in the conventional cell
Cell: a = 7.807 Å, c = 4.071 Å
Ce ×3 at 0.5914 0.5914 0.0000; neighbours 5 Au at 3.12–3.19 Å, 6 Cd at 3.34–3.45 Å, 6 Ce at 4.07–4.09 Å
Cd ×3 at 0.0000 0.7471 0.5000; neighbours 4 Au at 2.84–2.97 Å, 6 Ce at 3.34–3.45 Å, 2 Cd at 3.42 Å
Au ×1 at 0.0000 0.0000 0.0000; neighbours 6 Cd at 2.84 Å, 3 Ce at 3.19 Å
Au ×2 at 0.3333 0.6667 0.5000; neighbours 3 Cd at 2.97 Å, 6 Ce at 3.12 Å
Volume 71.6 Å³ per formula unit, formation energy -45 kcal/mol
Same arrangement of atoms: NdNiIn, MgLaAu, SmPdIn, TmRhIn

---

### DyAu2Cd
Space group Fm-3m (No. 225), 16 atoms in the conventional cell
Cell: a = 6.849 Å
Dy ×4 at 0.0000 0.0000 0.0000; neighbours 8 Au at 2.97 Å, 6 Cd at 3.42 Å
Cd ×4 at 0.5000 0.5000 0.5000; neighbours 8 Au at 2.97 Å, 6 Dy at 3.42 Å
Au ×8 at 0.7500 0.2500 0.2500; neighbours 4 Dy at 2.97 Å, 4 Cd at 2.97 Å
Volume 80.3 Å³ per formula unit, formation energy -61 kcal/mol
Same arrangement of atoms: SrEuPt2, HoLuIn2, ErAu2In, TbErIn2

---

### ErAu2Cd
Space group Fm-3m (No. 225), 16 atoms in the conventional cell
Cell: a = 6.813 Å
Er ×4 at 0.0000 0.5000 0.0000; neighbours 8 Au at 2.95 Å, 6 Cd at 3.41 Å
Cd ×4 at 0.0000 0.5000 0.5000; neighbours 8 Au at 2.95 Å, 6 Er at 3.41 Å
Au ×8 at 0.7500 0.7500 0.2500; neighbours 4 Cd at 2.95 Å, 4 Er at 2.95 Å
Volume 79.1 Å³ per formula unit, formation energy -61 kcal/mol
Same arrangement of atoms: Mg2NdLu, YHoIn2, SmDyIn2, YScZn2

---

### EuAu2Cd
Space group Fm-3m (No. 225), 16 atoms in the conventional cell
Cell: a = 7.066 Å
Eu ×4 at 0.0000 0.0000 0.0000; neighbours 8 Au at 3.06 Å, 6 Cd at 3.53 Å
Cd ×4 at 0.0000 0.0000 0.5000; neighbours 8 Au at 3.06 Å, 6 Eu at 3.53 Å
Au ×8 at 0.2500 0.7500 0.2500; neighbours 4 Cd at 3.06 Å, 4 Eu at 3.06 Å
Volume 88.2 Å³ per formula unit, formation energy -43 kcal/mol
Same arrangement of atoms: OsBiSb2, Mg2DyTm, HoTmHg2, TbLuIn2

---

### EuAu5Cd
Space group I-4m2 (No. 119), 14 atoms in the conventional cell
Cell: a = 7.120 Å, c = 5.419 Å
Eu ×2 at 0.5000 0.5000 0.0000; neighbours 16 Au at 3.07–3.81 Å, 4 Cd at 3.81 Å
Cd ×2 at 0.5000 0.0000 0.2500; neighbours 10 Au at 2.71–2.91 Å, 4 Eu at 3.81 Å
Au ×8 at 0.8053 0.1947 0.0000; neighbours 6 Au at 2.77–2.93 Å, 2 Cd at 2.91 Å, 3 Eu at 3.07–3.34 Å
Au ×2 at 0.5000 0.0000 0.7500; neighbours 2 Cd at 2.71 Å, 8 Au at 2.91 Å, 4 Eu at 3.81 Å
Volume 137.4 Å³ per formula unit, formation energy -64 kcal/mol